## Lowest-energy products of mixtures of solids, 0 K (calculated, machine-learned potential)

2 Ta2O5 + Ce2O3 -> CeTa3O9 + CeTaO4   -58 ± 7 kcal/mol
Gd2S3 + FeS: no products of lower energy found
SiS2 + 2 Mn -> Si + 2 MnS   -50 ± 4 kcal/mol
4 MnO + 3 Pt -> Mn3O4 + MnPt3   -3 ± 5 kcal/mol
GaBr3 + Tm -> Ga + TmBr3   -97 ± 2 kcal/mol
Ga2S3 + As2S3: no products of lower energy found